Mixtures of solids and their lowest-energy products at 0 K (computed, from a machine-learned potential)

Dy2Te3 + Cu: no products of lower energy found
ReSe2 + 2 Be -> Re + 2 BeSe   −66 ± 4 kcal/mol
4 SnSe + 2 PdSe -> Pd2Sn + 3 SnSe2   −8 ± 8 kcal/mol
LuBr3 + In: no products of lower energy found
Er2Se3 + Ho2Se3: no products of lower energy found
HoN + U: no products of lower energy found
TcO2 + Mo -> Tc + MoO2   −33 ± 1.8 kcal/mol
ZnCl2 + GeCl4: no products of lower energy found

---

GeO2 + Fe2O3: no products of lower energy found
2 MoCl4 + WCl4 -> 2 MoCl3 + WCl6   -0.53 ± 0.11 eV
4 TlBr3 + 3 Hf -> 4 Tl + 3 HfBr4   -13.66 ± 0.4 eV
4 TaCl5 + 5 V -> 2 Ta2Cl5 + 5 VCl2   -8.75 ± 0.6 eV
4 TlCl3 + 3 Hf -> 4 Tl + 3 HfCl4   -18.21 ± 0.4 eV
ThS2 + Mo: no products of lower energy found

---

CeN + Sr3N2 ⟶ Sr2N + SrCeN2
Formation energies (kJ/mol): CeN −308; Sr3N2 −286; Sr2N −176; SrCeN2 −506.
ΔE = 1×(−176) + 1×(−506) − 1×(−308) − 1×(−286) = −88 ± 20 kJ/mol

AuCl3 + DyCl3: no products of lower energy found

In2S3 + 3 Nd2S3 ⟶ 2 Nd3InS6
Formation energies (kJ/mol): In2S3 −357.7; Nd2S3 −1168.2; Nd3InS6 −1945.5.
ΔE = 2×(−1945.5) − 1×(−357.7) − 3×(−1168.2) ≈ −29 ± 40 kJ/mol

Na2Se + Tb2Se3 ⟶ 2 NaTbSe2
Formation energies (kJ/mol): Na2Se −367; Tb2Se3 −1045; NaTbSe2 −758.
ΔE = 2×(−758) − 1×(−367) − 1×(−1045) = −104 ± 20 kJ/mol

SrO + Na2O: no products of lower energy found

ErI3 + GeI4: no products of lower energy found

---

3 RuF4 + 3 Ce -> 2 Ru + 3 CeF3 + RuF3
Formation energies (eV): RuF4 -8.2302; Ce 0.0000; Ru 0.0000; CeF3 -17.7235; RuF3 -6.5946.
ΔE = 2×(0.0000) + 3×(-17.7235) + 1×(-6.5946) − 3×(-8.2302) − 3×(0.0000) ≈ -35.07 ± 0.4 eV

CeF3 + PrF3: no products of lower energy found

CaF2 + Sn: no products of lower energy found

FeF2 + CaF2: no products of lower energy found

PdBr2 + SbBr3: no products of lower energy found

2 Tl2Te3 + 2 GeTe -> Tl2GeTe3 + Tl2GeTe5
Formation energies (eV): Tl2Te3 -0.842; GeTe -0.132; Tl2GeTe3 -1.208; Tl2GeTe5 -1.246.
ΔE = 1×(-1.208) + 1×(-1.246) − 2×(-0.842) − 2×(-0.132) ≈ -0.51 ± 0.4 eV

BeTe + NiTe: no products of lower energy found

Tm2Se3 + Ga: no products of lower energy found